Crystal structures (computed, from a machine-learned potential, ±0.03 eV/atom)

### SiO2
Space group Cmmm (No. 65), 168 atoms in the conventional cell
Cell: a = 13.476 Å, b = 21.122 Å, c = 12.496 Å
Si ×16 at 0.6138 0.0723 0.8748; neighbours 4 O at 1.60–1.62 Å
Si ×8 at 0.6119 0.0754 0.5000; neighbours 4 O at 1.59–1.61 Å
Si ×16 at 0.1127 0.2200 0.6264; neighbours 4 O at 1.60 Å
Si ×16 at 0.2996 0.8500 0.6934; neighbours 4 O at 1.60 Å
O ×8 at 0.3760 0.0880 0.0000; neighbours 2 Si at 1.60 Å
O ×16 at 0.1327 0.7125 0.3182; neighbours 2 Si at 1.61 Å
O ×4 at 0.6098 0.0000 0.5000; neighbours 2 Si at 1.59 Å
O ×16 at 0.8154 0.8324 0.6781; neighbours 2 Si at 1.61 Å
O ×16 at 0.6844 0.1196 0.8097; neighbours 2 Si at 1.60 Å
O ×16 at 0.3310 0.9010 0.6049; neighbours 2 Si at 1.60 Å
O ×8 at 0.1350 0.2262 0.5000; neighbours 2 Si at 1.61 Å
O ×8 at 0.6459 0.0000 0.1476; neighbours 2 Si at 1.61 Å
O ×8 at 0.0000 0.4177 0.8376; neighbours 2 Si at 1.62 Å
O ×8 at 0.0000 0.8010 0.6460; neighbours 2 Si at 1.60 Å
O ×4 at 0.0000 0.6024 0.5000; neighbours 2 Si at 1.61 Å
Volume 63.5 Å³ per formula unit, formation energy -3.150 eV/atom

---

### SiO2
Space group P1 (No. 1), 24 atoms in the conventional cell
Cell: a = 4.695 Å, b = 8.620 Å, c = 8.832 Å, α = 89.26 °, β = 88.43 °, γ = 88.48 °
Si ×1 at 0.8866 0.3198 0.1593; neighbours 4 O at 1.60–1.67 Å, 1 Si at 2.35 Å
Si ×1 at 0.6153 0.1779 0.3372; neighbours 4 O at 1.60–1.67 Å, 1 Si at 2.35 Å
Si ×1 at 0.1142 0.3235 0.8359; neighbours 4 O at 1.60–1.66 Å, 1 Si at 2.35 Å
Si ×1 at 0.8817 0.6759 0.1611; neighbours 4 O at 1.60–1.67 Å, 1 Si at 2.34 Å
Si ×1 at 0.0758 0.6838 0.8304; neighbours 4 O at 1.60 Å
Si ×1 at 0.5768 0.8193 0.6743; neighbours 4 O at 1.60 Å
Si ×1 at 0.6141 0.8220 0.3385; neighbours 4 O at 1.60–1.67 Å, 1 Si at 2.34 Å
Si ×1 at 0.3964 0.1768 0.6630; neighbours 4 O at 1.60–1.66 Å, 1 Si at 2.35 Å
O ×1 at 0.5042 0.2382 0.4997; neighbours 2 Si at 1.60 Å
O ×1 at 0.4070 0.7159 0.7976; neighbours 2 Si at 1.60 Å
O ×1 at 0.5285 0.0015 0.3169; neighbours 2 Si at 1.60 Å
O ×1 at 0.9711 0.4967 0.1796; neighbours 2 Si at 1.60 Å
O ×1 at 0.9614 0.2050 0.3041; neighbours 2 Si at 1.65–1.67 Å
O ×1 at 0.0176 0.5018 0.8137; neighbours 2 Si at 1.60 Å
O ×1 at 0.0483 0.2077 0.6943; neighbours 2 Si at 1.65 Å
O ×1 at 0.5160 0.7646 0.5046; neighbours 2 Si at 1.60 Å
O ×1 at 0.9080 0.7880 0.7078; neighbours 2 Si at 1.61 Å
O ×1 at 0.9822 0.7388 0.9980; neighbours 2 Si at 1.60 Å
O ×1 at 0.9602 0.7876 0.3027; neighbours 2 Si at 1.64–1.67 Å
O ×1 at 0.4951 0.0003 0.6899; neighbours 2 Si at 1.60 Å
O ×1 at 0.4621 0.2935 0.8040; neighbours 2 Si at 1.65 Å
O ×1 at 0.0019 0.2596 0.9975; neighbours 2 Si at 1.60 Å
O ×1 at 0.5403 0.2927 0.1922; neighbours 2 Si at 1.65–1.67 Å
O ×1 at 0.5353 0.7091 0.1978; neighbours 2 Si at 1.64–1.67 Å
Volume 44.6 Å³ per formula unit, formation energy -2.987 eV/atom

---

### SiO2
Space group R-3 (No. 148), 216 atoms in the conventional cell
Cell: a = 13.519 Å, c = 19.723 Å
Si ×18 at 0.2279 0.7013 0.5257; neighbours 4 O at 1.61 Å
Si ×18 at 0.9845 0.5977 0.3016; neighbours 4 O at 1.61 Å
Si ×18 at 0.5536 0.6171 0.2619; neighbours 4 O at 1.60–1.63 Å
Si ×18 at 0.1920 0.3366 0.2222; neighbours 4 O at 1.60–1.62 Å
O ×18 at 0.3022 0.5431 0.8092; neighbours 2 Si at 1.61 Å
O ×18 at 0.1890 0.4114 0.0291; neighbours 2 Si at 1.62 Å
O ×18 at 0.6863 0.9668 0.2639; neighbours 2 Si at 1.60 Å
O ×18 at 0.6246 0.1241 0.2606; neighbours 2 Si at 1.61 Å
O ×18 at 0.5300 0.5834 0.1833; neighbours 2 Si at 1.60 Å
O ×18 at 0.5744 0.7454 0.2660; neighbours 2 Si at 1.61 Å
O ×18 at 0.5124 0.4029 0.1269; neighbours 2 Si at 1.62 Å
O ×18 at 0.0002 0.7164 0.0433; neighbours 2 Si at 1.61 Å
Volume 43.4 Å³ per formula unit, formation energy -3.107 eV/atom

---

### SiO2
Space group P6/mmm (No. 191), 162 atoms in the conventional cell
Cell: a = 17.120 Å, c = 12.681 Å
Si ×12 at 0.8180 0.8180 0.3773; neighbours 4 O at 1.60 Å
Si ×6 at 0.8140 0.8140 0.0000; neighbours 4 O at 1.60 Å
Si ×12 at 0.6972 0.6972 0.1972; neighbours 4 O at 1.60 Å
Si ×24 at 0.6664 0.5122 0.1228; neighbours 4 O at 1.60 Å
O ×6 at 0.9121 0.8242 0.0000; neighbours 2 Si at 1.60 Å
O ×12 at 0.0874 0.9126 0.6514; neighbours 2 Si at 1.60 Å
O ×12 at 0.1408 0.5704 0.1577; neighbours 2 Si at 1.60 Å
O ×12 at 0.1285 0.4645 0.0000; neighbours 2 Si at 1.61 Å
O ×12 at 0.2577 0.5154 0.8585; neighbours 2 Si at 1.61 Å
O ×24 at 0.0890 0.4006 0.1908; neighbours 2 Si at 1.60 Å
O ×12 at 0.0000 0.2607 0.3097; neighbours 2 Si at 1.60 Å
O ×12 at 0.0000 0.2397 0.1037; neighbours 2 Si at 1.60 Å
O ×6 at 0.0000 0.2048 0.5000; neighbours 2 Si at 1.60 Å
Volume 59.6 Å³ per formula unit, formation energy -3.155 eV/atom